Crystal structures (computed, from a machine-learned potential, ±0.03 eV per atom)

Li11Mn12Ti4O32
Space group P1 (No. 1), 59 atoms in the conventional cell
Cell: a = 8.136 Å, b = 8.218 Å, c = 8.651 Å, α = 90.04 °, β = 90.15 °, γ = 90.33 °
Li ×1 at 0.9968 0.7534 0.6289; neighbours 4 O at 1.96–2.03 Å
Li ×1 at 0.3642 0.6167 0.9738; neighbours 5 O at 1.92–2.27 Å
Li ×1 at 0.6246 0.6245 0.2545; neighbours 6 O at 2.06–2.20 Å
Li ×1 at 0.3794 0.3698 0.7465; neighbours 6 O at 2.06–2.22 Å
Li ×1 at 0.6184 0.3786 0.5009; neighbours 6 O at 2.09–2.22 Å
Li ×1 at 0.1313 0.3790 0.9955; neighbours 6 O at 2.05–2.24 Å
Li ×1 at 0.8878 0.3740 0.2488; neighbours 6 O at 1.95–2.34 Å
Li ×1 at 0.6279 0.1077 0.7601; neighbours 6 O at 1.92–2.42 Å
Li ×1 at 0.8769 0.1236 0.0013; neighbours 6 O at 2.08–2.21 Å
Li ×1 at 0.2475 0.0043 0.3706; neighbours 4 O at 1.97–2.03 Å
Li ×1 at 0.6173 0.8608 0.0095; neighbours 6 O at 2.02–2.33 Å
Ti ×1 at 0.3641 0.6354 0.5012; neighbours 6 O at 1.89–2.02 Å, 2 Mn at 2.87 Å
Ti ×1 at 0.8752 0.3709 0.7466; neighbours 6 O at 1.83–2.07 Å
Ti ×1 at 0.6296 0.1278 0.2525; neighbours 6 O at 1.84–2.05 Å
Ti ×1 at 0.1379 0.8661 0.9998; neighbours 6 O at 1.81–2.08 Å, 2 Mn at 2.87–2.90 Å
Mn ×1 at 0.6317 0.6346 0.7429; neighbours 6 O at 1.92–2.26 Å
Mn ×1 at 0.8757 0.6258 0.9974; neighbours 6 O at 1.89–1.94 Å, 1 Ti at 2.90 Å
Mn ×1 at 0.1223 0.6212 0.2520; neighbours 6 O at 1.89–2.22 Å
Mn ×1 at 0.6205 0.3835 0.0007; neighbours 6 O at 1.88–2.25 Å
Mn ×1 at 0.3681 0.3730 0.2535; neighbours 6 O at 1.92–2.23 Å
Mn ×1 at 0.1299 0.3737 0.5085; neighbours 6 O at 1.89–2.24 Å, 1 Ti at 2.87 Å
Mn ×1 at 0.3749 0.1264 0.0051; neighbours 6 O at 1.91–2.21 Å, 1 Ti at 2.87 Å
Mn ×1 at 0.1245 0.1185 0.7537; neighbours 6 O at 1.90–2.16 Å
Mn ×1 at 0.8816 0.1190 0.4994; neighbours 6 O at 1.91–2.29 Å
Mn ×1 at 0.3791 0.8794 0.7475; neighbours 6 O at 1.89–2.19 Å
Mn ×1 at 0.6251 0.8729 0.4913; neighbours 6 O at 1.90–2.24 Å, 1 Ti at 2.88 Å
Mn ×1 at 0.8797 0.8761 0.2462; neighbours 6 O at 1.90–2.17 Å
O ×1 at 0.3940 0.6392 0.7326; neighbours 2 Mn at 1.94–1.98 Å, 1 Ti at 2.02 Å, 2 Li at 2.11–2.22 Å
O ×1 at 0.6088 0.6421 0.4912; neighbours 2 Mn at 1.90–2.19 Å, 1 Ti at 1.99 Å, 2 Li at 2.06–2.17 Å
O ×1 at 0.8863 0.6139 0.2155; neighbours 3 Mn at 1.89–2.17 Å, 2 Li at 1.99–2.16 Å
O ×1 at 0.1091 0.6327 0.9954; neighbours 2 Mn at 1.90–2.22 Å, 1 Ti at 1.93 Å, 2 Li at 2.09 Å
O ×1 at 0.8645 0.6193 0.7739; neighbours 2 Mn at 1.92–1.94 Å, 1 Li at 1.98 Å, 1 Ti at 2.06 Å
O ×1 at 0.6413 0.6162 0.0039; neighbours 3 Mn at 1.91–2.26 Å, 3 Li at 2.02–2.27 Å
O ×1 at 0.3614 0.6075 0.2723; neighbours 2 Mn at 1.93–1.96 Å, 1 Ti at 1.99 Å, 1 Li at 2.15 Å
O ×1 at 0.1331 0.6095 0.5019; neighbours 1 Ti at 1.89 Å, 2 Mn at 1.94–2.17 Å, 1 Li at 1.96 Å
O ×1 at 0.6366 0.3983 0.7417; neighbours 2 Mn at 1.94–2.25 Å, 1 Ti at 1.96 Å, 3 Li at 2.09–2.39 Å
O ×1 at 0.8620 0.3911 0.9845; neighbours 2 Mn at 1.93–1.97 Å, 1 Ti at 2.07 Å, 3 Li at 2.20–2.30 Å
O ×1 at 0.1333 0.3915 0.2498; neighbours 3 Mn at 1.89–2.24 Å, 2 Li at 2.00–2.20 Å
O ×1 at 0.3618 0.3935 0.5106; neighbours 2 Mn at 1.89–2.23 Å, 1 Ti at 1.99 Å, 2 Li at 2.06–2.09 Å
O ×1 at 0.6070 0.3656 0.2598; neighbours 2 Mn at 1.95–2.25 Å, 1 Ti at 1.96 Å, 3 Li at 2.09–2.29 Å
O ×1 at 0.3898 0.3862 0.9977; neighbours 3 Mn at 1.88–2.22 Å, 3 Li at 1.92–2.18 Å
O ×1 at 0.1134 0.3509 0.7605; neighbours 2 Mn at 1.91–2.19 Å, 1 Ti at 1.95 Å, 2 Li at 2.05–2.17 Å
O ×1 at 0.8892 0.3572 0.5192; neighbours 2 Mn at 1.96 Å, 1 Ti at 1.97 Å, 2 Li at 2.22–2.34 Å
O ×1 at 0.6140 0.1441 0.0168; neighbours 2 Mn at 1.95–1.97 Å, 1 Ti at 2.05 Å, 3 Li at 2.15–2.33 Å
O ×1 at 0.3812 0.1405 0.2284; neighbours 2 Mn at 1.93 Å, 1 Li at 1.99 Å, 1 Ti at 2.03 Å
O ×1 at 0.1140 0.1348 0.5245; neighbours 3 Mn at 1.91–1.99 Å, 1 Li at 2.03 Å
O ×1 at 0.8608 0.1493 0.7613; neighbours 1 Ti at 1.83 Å, 2 Li at 1.92–2.09 Å, 2 Mn at 2.16–2.29 Å
O ×1 at 0.1335 0.1071 0.9841; neighbours 2 Mn at 1.98–2.00 Å, 1 Ti at 1.99 Å, 2 Li at 2.10–2.24 Å
O ×1 at 0.3862 0.1118 0.7852; neighbours 3 Mn at 1.91–2.15 Å, 2 Li at 1.98–2.15 Å
O ×1 at 0.6424 0.1117 0.4806; neighbours 2 Mn at 1.95–1.97 Å, 1 Ti at 1.98 Å, 2 Li at 2.21–2.42 Å
O ×1 at 0.8548 0.1388 0.2407; neighbours 1 Ti at 1.84 Å, 2 Li at 1.95–2.08 Å, 2 Mn at 2.17–2.25 Å
O ×1 at 0.3603 0.8581 0.9997; neighbours 1 Ti at 1.81 Å, 2 Li at 2.00–2.09 Å, 2 Mn at 2.19 Å
O ×1 at 0.1400 0.8883 0.7660; neighbours 2 Mn at 1.90–1.95 Å, 1 Li at 1.99 Å, 1 Ti at 2.03 Å
O ×1 at 0.8663 0.8882 0.4748; neighbours 3 Mn at 1.91–1.98 Å, 1 Li at 2.03 Å
O ×1 at 0.6454 0.8909 0.2405; neighbours 2 Mn at 1.91–2.18 Å, 1 Ti at 1.95 Å, 2 Li at 2.03–2.20 Å
O ×1 at 0.3878 0.8653 0.4997; neighbours 1 Ti at 1.90 Å, 2 Mn at 1.93–2.15 Å, 1 Li at 1.97 Å
O ×1 at 0.6108 0.8673 0.7501; neighbours 3 Mn at 1.89–2.24 Å, 2 Li at 1.98–2.25 Å
O ×1 at 0.8837 0.8573 0.0173; neighbours 2 Mn at 1.91–1.99 Å, 1 Ti at 2.08 Å, 2 Li at 2.17–2.19 Å
O ×1 at 0.1122 0.8579 0.2315; neighbours 2 Mn at 1.90–1.96 Å, 1 Ti at 2.02 Å, 1 Li at 2.02 Å
Volume 578.4 Å³ per formula unit, formation energy −139.82 eV per formula unit

Li4Mn3Ti3V2O16
Space group P1 (No. 1), 28 atoms in the conventional cell
Cell: a = 5.765 Å, b = 5.849 Å, c = 9.508 Å, α = 89.59 °, β = 89.38 °, γ = 61.26 °
Li ×1 at 0.3298 0.3235 0.1021; neighbours 4 O at 1.88–2.01 Å
Li ×1 at 0.0023 0.0000 0.0089; neighbours 4 O at 1.79–1.99 Å
Li ×1 at 0.0032 0.9954 0.5044; neighbours 4 O at 1.76–1.98 Å
Li ×1 at 0.6675 0.6815 0.6015; neighbours 4 O at 1.94–1.98 Å
Ti ×1 at 0.6582 0.1969 0.7772; neighbours 6 O at 1.83–2.20 Å, 1 Mn at 2.87 Å
Ti ×1 at 0.1459 0.6708 0.7919; neighbours 6 O at 1.86–2.16 Å, 1 Mn at 2.88 Å
Ti ×1 at 0.8239 0.8269 0.2816; neighbours 6 O at 1.90–2.08 Å, 2 Mn at 2.83–2.87 Å
Mn ×1 at 0.1772 0.1636 0.7872; neighbours 6 O at 1.90–2.21 Å, 2 Ti at 2.87 Å
Mn ×1 at 0.8165 0.3397 0.2857; neighbours 6 O at 1.93–2.26 Å, 1 Mn at 2.80 Å, 1 Ti at 2.87 Å
Mn ×1 at 0.3413 0.8113 0.2839; neighbours 6 O at 1.91–2.32 Å, 1 Mn at 2.80 Å, 1 Ti at 2.83 Å
V ×1 at 0.3228 0.3340 0.5089; neighbours 6 O at 1.69–2.17 Å
V ×1 at 0.6540 0.6565 0.0148; neighbours 6 O at 1.89–2.12 Å
O ×1 at 0.6746 0.1635 0.4025; neighbours 1 Li at 1.93 Å, 1 Mn at 1.93 Å, 1 V at 2.04 Å, 1 Ti at 2.08 Å
O ×1 at 0.4967 0.4806 0.6615; neighbours 2 Ti at 1.83–2.16 Å, 1 Li at 1.94 Å, 1 V at 2.17 Å
O ×1 at 0.3351 0.3297 0.8913; neighbours 1 Mn at 1.91 Å, 2 Ti at 1.96–1.99 Å, 1 Li at 2.01 Å
O ×1 at 0.0081 0.0022 0.6895; neighbours 1 Li at 1.76 Å, 1 Mn at 1.90 Å, 2 Ti at 1.96 Å
O ×1 at 0.0039 0.0035 0.1967; neighbours 1 Li at 1.79 Å, 2 Mn at 1.91 Å, 1 Ti at 1.95 Å
O ×1 at 0.1636 0.6732 0.4008; neighbours 1 Mn at 1.92 Å, 1 Li at 1.93 Å, 1 V at 2.02 Å, 1 Ti at 2.07 Å
O ×1 at 0.4825 0.0500 0.6593; neighbours 1 Mn at 1.96 Å, 1 Li at 1.97 Å, 1 Ti at 1.97 Å, 1 V at 2.04 Å
O ×1 at 0.0414 0.5113 0.6517; neighbours 1 Ti at 1.89 Å, 1 Li at 1.95 Å, 1 V at 1.98 Å, 1 Mn at 2.21 Å
O ×1 at 0.8365 0.8304 0.8986; neighbours 2 Ti at 1.86–2.20 Å, 1 Li at 1.99 Å, 1 V at 2.09 Å
O ×1 at 0.1804 0.1835 0.4221; neighbours 1 V at 1.69 Å, 1 Li at 1.98 Å, 2 Mn at 2.26–2.32 Å
O ×1 at 0.9594 0.5217 0.1661; neighbours 1 Ti at 1.92 Å, 1 Li at 1.97 Å, 1 Mn at 1.98 Å, 1 V at 2.12 Å
O ×1 at 0.5173 0.9587 0.1669; neighbours 1 Ti at 1.90 Å, 1 Mn at 1.95 Å, 1 Li at 1.97 Å, 1 V at 2.12 Å
O ×1 at 0.6625 0.6637 0.3936; neighbours 1 Ti at 1.93 Å, 2 Mn at 1.94–1.95 Å, 1 Li at 1.98 Å
O ×1 at 0.8457 0.3148 0.8974; neighbours 1 Ti at 1.92 Å, 1 Li at 1.93 Å, 1 Mn at 1.97 Å, 1 V at 2.08 Å
O ×1 at 0.5152 0.5054 0.1443; neighbours 1 Li at 1.88 Å, 1 V at 1.89 Å, 2 Mn at 2.04–2.06 Å
O ×1 at 0.3337 0.8066 0.9016; neighbours 1 Ti at 1.94 Å, 1 V at 1.95 Å, 1 Li at 1.97 Å, 1 Mn at 2.13 Å
Volume 281.1 Å³ per formula unit, formation energy −72.93 eV per formula unit

Li4Mn3Ti2V3O16
Space group P1 (No. 1), 28 atoms in the conventional cell
Cell: a = 5.752 Å, b = 5.901 Å, c = 9.515 Å, α = 87.11 °, β = 89.33 °, γ = 61.02 °
Li ×1 at 0.6281 0.7023 0.9018; neighbours 4 O at 1.92–1.98 Å
Li ×1 at 0.0217 0.9854 0.9905; neighbours 4 O at 1.80–1.97 Å
Li ×1 at 0.9949 0.9998 0.4898; neighbours 4 O at 1.78–2.00 Å
Li ×1 at 0.3460 0.3181 0.4046; neighbours 4 O at 1.95–2.01 Å
Ti ×1 at 0.6510 0.6857 0.5009; neighbours 6 O at 1.82–2.23 Å
Ti ×1 at 0.3601 0.3194 0.9984; neighbours 6 O at 1.79–2.31 Å
Mn ×1 at 0.8471 0.3248 0.2013; neighbours 6 O at 2.01–2.23 Å, 1 V at 2.80 Å
Mn ×1 at 0.6484 0.1929 0.7132; neighbours 6 O at 1.91–2.28 Å
Mn ×1 at 0.1655 0.1698 0.7067; neighbours 6 O at 1.90–2.30 Å, 1 V at 2.83 Å
V ×1 at 0.8580 0.7914 0.2244; neighbours 6 O at 1.73–2.19 Å, 1 Mn at 2.80 Å, 1 V at 2.83 Å
V ×1 at 0.3619 0.7997 0.2215; neighbours 6 O at 1.75–2.13 Å, 1 V at 2.83 Å
V ×1 at 0.1401 0.6583 0.7297; neighbours 6 O at 1.70–2.18 Å, 1 Mn at 2.83 Å
O ×1 at 0.8327 0.8227 0.5918; neighbours 1 Ti at 1.84 Å, 1 Li at 1.93 Å, 1 V at 2.01 Å, 1 Mn at 2.28 Å
O ×1 at 0.5291 0.9530 0.3405; neighbours 2 V at 2.00 Å, 1 Ti at 2.00 Å, 1 Li at 2.01 Å
O ×1 at 0.6628 0.6932 0.1023; neighbours 2 V at 1.91 Å, 1 Li at 1.92 Å, 1 Mn at 2.08 Å
O ×1 at 0.0171 0.9743 0.3039; neighbours 1 Li at 1.78 Å, 2 V at 1.90 Å, 1 Mn at 2.01 Å
O ×1 at 0.9927 0.0039 0.8019; neighbours 1 Li at 1.80 Å, 2 Mn at 1.90–1.92 Å, 1 V at 1.95 Å
O ×1 at 0.3363 0.8182 0.5926; neighbours 1 Ti at 1.82 Å, 1 Li at 1.97 Å, 1 Mn at 2.16 Å, 1 V at 2.18 Å
O ×1 at 0.9743 0.5278 0.3437; neighbours 1 V at 1.73 Å, 1 Li at 1.96 Å, 1 Mn at 2.20 Å, 1 Ti at 2.23 Å
O ×1 at 0.5048 0.5328 0.3430; neighbours 1 V at 1.75 Å, 1 Li at 1.95 Å, 1 Ti at 2.16 Å, 1 Mn at 2.23 Å
O ×1 at 0.1801 0.6554 0.1038; neighbours 1 Li at 1.97 Å, 2 V at 2.00 Å, 1 Ti at 2.05 Å
O ×1 at 0.8339 0.3297 0.5903; neighbours 2 Mn at 1.97–1.99 Å, 1 Ti at 1.99 Å, 1 Li at 2.00 Å
O ×1 at 0.4539 0.5111 0.8484; neighbours 1 Li at 1.92 Å, 1 V at 1.93 Å, 1 Ti at 2.00 Å, 1 Mn at 2.15 Å
O ×1 at 0.0041 0.5241 0.8425; neighbours 1 V at 1.70 Å, 1 Li at 1.98 Å, 1 Mn at 2.30 Å, 1 Ti at 2.31 Å
O ×1 at 0.3188 0.3536 0.6101; neighbours 2 Mn at 1.90 Å, 1 Li at 1.97 Å, 1 V at 1.99 Å
O ×1 at 0.6770 0.1448 0.0867; neighbours 1 Ti at 1.79 Å, 1 Li at 1.97 Å, 1 Mn at 2.10 Å, 1 V at 2.19 Å
O ×1 at 0.4620 0.0648 0.8360; neighbours 2 Mn at 1.94 Å, 1 Li at 1.94 Å, 1 Ti at 2.09 Å
O ×1 at 0.1980 0.1430 0.0877; neighbours 1 Ti at 1.87 Å, 1 Li at 1.94 Å, 1 Mn at 2.09 Å, 1 V at 2.13 Å
Volume 282.2 Å³ per formula unit, formation energy −70.98 eV per formula unit

Li4Mn2Ti3V3O16
Space group P1 (No. 1), 28 atoms in the conventional cell
Cell: a = 5.840 Å, b = 5.851 Å, c = 9.815 Å, α = 89.94 °, β = 89.73 °, γ = 60.19 °
Li ×1 at 0.3405 0.3372 0.1010; neighbours 4 O at 1.93–2.06 Å
Li ×1 at 0.0005 0.0067 0.0061; neighbours 4 O at 1.79–1.96 Å
Li ×1 at 0.0101 0.9828 0.5033; neighbours 4 O at 1.79–1.96 Å
Li ×1 at 0.6744 0.6723 0.6022; neighbours 4 O at 1.94–2.05 Å
Ti ×1 at 0.6552 0.2130 0.7749; neighbours 6 O at 1.78–2.30 Å
Ti ×1 at 0.1942 0.1461 0.7816; neighbours 6 O at 1.85–2.08 Å
Ti ×1 at 0.7973 0.3299 0.2959; neighbours 6 O at 1.82–2.26 Å
Mn ×1 at 0.3185 0.3397 0.5044; neighbours 6 O at 2.08–2.32 Å
Mn ×1 at 0.6543 0.6558 0.0047; neighbours 6 O at 2.07–2.31 Å
V ×1 at 0.1291 0.6730 0.7952; neighbours 6 O at 1.72–2.15 Å
V ×1 at 0.3415 0.8600 0.2817; neighbours 6 O at 1.75–2.07 Å
V ×1 at 0.8680 0.7935 0.2806; neighbours 6 O at 1.72–2.14 Å
O ×1 at 0.6852 0.1432 0.3962; neighbours 1 Ti at 1.82 Å, 1 Li at 1.96 Å, 1 V at 2.11 Å, 1 Mn at 2.14 Å
O ×1 at 0.4929 0.0285 0.6746; neighbours 2 Ti at 1.85–2.02 Å, 1 Li at 1.94 Å, 1 Mn at 2.30 Å
O ×1 at 0.3378 0.3290 0.8914; neighbours 2 Ti at 1.98 Å, 1 V at 2.00 Å, 1 Li at 2.06 Å
O ×1 at 0.9972 0.9980 0.6854; neighbours 1 Li at 1.79 Å, 2 Ti at 1.96–1.99 Å, 1 V at 1.98 Å
O ×1 at 0.9995 0.0053 0.1883; neighbours 1 Li at 1.79 Å, 2 V at 1.97 Å, 1 Ti at 1.97 Å
O ×1 at 0.1458 0.1615 0.3943; neighbours 1 V at 1.90 Å, 1 Li at 1.92 Å, 1 Ti at 2.02 Å, 1 Mn at 2.08 Å
O ×1 at 0.4807 0.4984 0.6720; neighbours 1 Ti at 1.78 Å, 1 Li at 1.98 Å, 1 V at 2.15 Å, 1 Mn at 2.32 Å
O ×1 at 0.0324 0.4798 0.6744; neighbours 1 V at 1.91 Å, 1 Li at 1.95 Å, 1 Ti at 2.00 Å, 1 Mn at 2.21 Å
O ×1 at 0.8459 0.3086 0.8938; neighbours 2 Ti at 1.88–2.08 Å, 1 Li at 1.89 Å, 1 Mn at 2.07 Å
O ×1 at 0.1692 0.6866 0.3882; neighbours 2 V at 1.88–2.03 Å, 1 Li at 1.88 Å, 1 Mn at 2.10 Å
O ×1 at 0.9710 0.5319 0.1707; neighbours 1 V at 1.72 Å, 1 Li at 1.99 Å, 1 Ti at 2.26 Å, 1 Mn at 2.30 Å
O ×1 at 0.5212 0.5109 0.1726; neighbours 1 Ti at 1.87 Å, 1 Li at 1.93 Å, 1 V at 2.07 Å, 1 Mn at 2.16 Å
O ×1 at 0.6726 0.6652 0.3936; neighbours 1 Ti at 1.97 Å, 2 V at 1.98–2.02 Å, 1 Li at 2.05 Å
O ×1 at 0.8548 0.8282 0.8985; neighbours 1 V at 1.72 Å, 1 Li at 1.96 Å, 1 Mn at 2.15 Å, 1 Ti at 2.30 Å
O ×1 at 0.5026 0.9731 0.1730; neighbours 2 V at 1.75–2.14 Å, 1 Li at 1.98 Å, 1 Mn at 2.31 Å
O ×1 at 0.3078 0.8419 0.8938; neighbours 1 Li at 1.90 Å, 1 Ti at 1.91 Å, 1 V at 2.01 Å, 1 Mn at 2.07 Å
Volume 291.0 Å³ per formula unit, formation energy −75.24 eV per formula unit

Li4Mn3Ti3W2O16
Space group P1 (No. 1), 28 atoms in the conventional cell
Cell: a = 5.930 Å, b = 6.009 Å, c = 9.671 Å, α = 88.52 °, β = 89.85 °, γ = 60.84 °
Li ×1 at 0.3424 0.3181 0.0935; neighbours 4 O at 1.93–2.03 Å
Li ×1 at 0.0020 0.9996 0.0164; neighbours 4 O at 1.79–2.09 Å
Li ×1 at 0.9826 0.0271 0.5088; neighbours 4 O at 1.80–2.06 Å
Li ×1 at 0.6788 0.6531 0.5921; neighbours 4 O at 1.94–2.18 Å
Ti ×1 at 0.6605 0.1911 0.7836; neighbours 6 O at 1.85–2.21 Å
Ti ×1 at 0.1745 0.1640 0.7833; neighbours 6 O at 1.91–2.07 Å
Ti ×1 at 0.8483 0.3495 0.2754; neighbours 6 O at 1.87–2.27 Å
Mn ×1 at 0.1635 0.6579 0.7902; neighbours 6 O at 2.06–2.21 Å
Mn ×1 at 0.8031 0.8550 0.2923; neighbours 6 O at 2.00–2.33 Å
Mn ×1 at 0.3379 0.8297 0.2905; neighbours 6 O at 2.01–2.31 Å
W ×1 at 0.3270 0.3454 0.5097; neighbours 6 O at 1.80–2.11 Å
W ×1 at 0.6561 0.6832 0.0137; neighbours 6 O at 1.89–2.22 Å
O ×1 at 0.6479 0.1865 0.4115; neighbours 1 W at 1.92 Å, 1 Li at 1.96 Å, 1 Mn at 2.11 Å, 1 Ti at 2.27 Å
O ×1 at 0.4776 0.0450 0.6599; neighbours 2 Ti at 1.99–2.09 Å, 1 W at 2.11 Å, 1 Li at 2.18 Å
O ×1 at 0.3527 0.2986 0.8922; neighbours 2 Ti at 1.93 Å, 1 Li at 1.95 Å, 1 Mn at 2.10 Å
O ×1 at 0.9889 0.0131 0.6949; neighbours 1 Li at 1.80 Å, 2 Ti at 1.92–1.94 Å, 1 Mn at 2.06 Å
O ×1 at 0.9862 0.0233 0.2007; neighbours 1 Li at 1.79 Å, 1 Ti at 1.88 Å, 2 Mn at 2.00 Å
O ×1 at 0.1618 0.1886 0.4047; neighbours 1 W at 1.96 Å, 1 Li at 2.01 Å, 1 Ti at 2.04 Å, 1 Mn at 2.21 Å
O ×1 at 0.5045 0.4595 0.6571; neighbours 1 Ti at 1.85 Å, 1 Li at 1.99 Å, 1 W at 2.09 Å, 1 Mn at 2.21 Å
O ×1 at 0.0425 0.4507 0.6578; neighbours 1 Ti at 1.91 Å, 1 Li at 1.99 Å, 1 W at 2.07 Å, 1 Mn at 2.16 Å
O ×1 at 0.8355 0.3268 0.8948; neighbours 2 Ti at 1.94–2.07 Å, 1 Li at 2.05 Å, 1 W at 2.22 Å
O ×1 at 0.1644 0.6633 0.4340; neighbours 1 W at 1.80 Å, 1 Li at 2.06 Å, 2 Mn at 2.22–2.31 Å
O ×1 at 0.9708 0.5059 0.1492; neighbours 1 Ti at 1.87 Å, 1 Li at 2.01 Å, 1 W at 2.08 Å, 1 Mn at 2.33 Å
O ×1 at 0.5460 0.4980 0.1401; neighbours 1 W at 1.95 Å, 1 Ti at 2.03 Å, 1 Li at 2.03 Å, 1 Mn at 2.31 Å
O ×1 at 0.6825 0.6282 0.3928; neighbours 1 Ti at 1.88 Å, 1 Li at 1.94 Å, 2 Mn at 2.04 Å
O ×1 at 0.8179 0.8341 0.9090; neighbours 1 W at 1.89 Å, 1 Li at 2.09 Å, 1 Mn at 2.14 Å, 1 Ti at 2.21 Å
O ×1 at 0.5141 0.9579 0.1389; neighbours 1 W at 1.91 Å, 1 Li at 1.93 Å, 2 Mn at 2.11–2.13 Å
O ×1 at 0.3303 0.8467 0.9048; neighbours 1 W at 1.98 Å, 1 Ti at 2.01 Å, 1 Li at 2.02 Å, 1 Mn at 2.16 Å
Volume 300.8 Å³ per formula unit, formation energy −70.16 eV per formula unit

Li4MnTiW2O12
Space group P1 (No. 1), 20 atoms in the conventional cell
Cell: a = 4.995 Å, b = 5.310 Å, c = 7.294 Å, α = 85.19 °, β = 90.00 °, γ = 89.98 °
Li ×1 at 0.9989 0.5835 0.2976; neighbours 6 O at 2.02–2.18 Å
Li ×1 at 0.5005 0.0920 0.7899; neighbours 6 O at 2.00–2.18 Å
Li ×1 at 0.9996 0.5659 0.7784; neighbours 6 O at 1.97–2.30 Å
Li ×1 at 0.5005 0.0649 0.2875; neighbours 6 O at 1.98–2.31 Å
Ti ×1 at 0.9978 0.0238 0.0106; neighbours 6 O at 1.83–2.11 Å
Mn ×1 at 0.5023 0.5098 0.5063; neighbours 6 O at 1.82–2.03 Å
W ×1 at 0.0010 0.0091 0.5084; neighbours 6 O at 1.81–2.03 Å
W ×1 at 0.4990 0.5173 0.0057; neighbours 6 O at 1.81–2.05 Å
O ×1 at 0.6987 0.7879 0.4292; neighbours 1 Mn at 1.82 Å, 2 Li at 1.99–2.13 Å, 1 W at 2.03 Å
O ×1 at 0.8761 0.9727 0.7424; neighbours 1 W at 1.81 Å, 2 Li at 2.02–2.24 Å, 1 Ti at 2.09 Å
O ×1 at 0.6750 0.1726 0.0480; neighbours 1 Ti at 1.83 Å, 2 Li at 1.99–2.15 Å, 1 W at 2.03 Å
O ×1 at 0.8036 0.2902 0.4312; neighbours 1 W at 1.84 Å, 1 Mn at 2.01 Å, 2 Li at 2.02–2.24 Å
O ×1 at 0.1943 0.2997 0.9270; neighbours 1 Ti at 1.83 Å, 2 Li at 1.97–2.18 Å, 1 W at 2.02 Å
O ×1 at 0.6219 0.4756 0.7420; neighbours 1 Mn at 1.82 Å, 2 Li at 1.97–2.13 Å, 1 W at 2.05 Å
O ×1 at 0.3799 0.4848 0.2433; neighbours 1 W at 1.83 Å, 2 Li at 2.02–2.31 Å, 1 Mn at 2.03 Å
O ×1 at 0.8171 0.6650 0.0494; neighbours 1 W at 1.81 Å, 2 Li at 2.04–2.28 Å, 1 Ti at 2.11 Å
O ×1 at 0.1920 0.6754 0.5503; neighbours 1 Mn at 1.82 Å, 2 Li at 1.97–2.17 Å, 1 W at 2.01 Å
O ×1 at 0.3109 0.7959 0.9256; neighbours 1 W at 1.81 Å, 2 Li at 2.02–2.30 Å, 1 Ti at 2.10 Å
O ×1 at 0.1198 0.9780 0.2479; neighbours 1 Ti at 1.83 Å, 2 Li at 1.98–2.18 Å, 1 W at 2.01 Å
O ×1 at 0.3111 0.1784 0.5506; neighbours 1 W at 1.83 Å, 1 Mn at 2.00 Å, 2 Li at 2.00–2.27 Å
Volume 192.8 Å³ per formula unit, formation energy −48.13 eV per formula unit

Li2MnVO4
Space group P-1 (No. 2), 24 atoms in the conventional cell
Cell: a = 5.046 Å, b = 5.962 Å, c = 7.597 Å, α = 81.63 °, β = 72.18 °, γ = 87.92 °
Li ×2 at 0.9943 0.4108 0.8392; neighbours 6 O at 2.05–2.34 Å
Li ×2 at 0.9939 0.2362 0.5104; neighbours 6 O at 2.05–2.40 Å
Li ×2 at 0.0021 0.9144 0.8305; neighbours 6 O at 2.08–2.16 Å
Mn ×2 at 0.5062 0.6677 0.8314; neighbours 6 O at 1.92–2.24 Å
Mn ×1 at 0.5000 0.5000 0.5000; neighbours 6 O at 1.93–2.22 Å
V ×2 at 0.4940 0.1641 0.8349; neighbours 6 O at 1.96–2.09 Å, 1 V at 2.85 Å
V ×1 at 0.5000 0.0000 0.5000; neighbours 6 O at 1.97–2.08 Å, 2 V at 2.85 Å
O ×2 at 0.2781 0.8738 0.9891; neighbours 1 Mn at 1.94 Å, 2 V at 2.00–2.08 Å, 3 Li at 2.09–2.21 Å
O ×2 at 0.2605 0.3652 0.0080; neighbours 2 Mn at 1.92–2.24 Å, 1 V at 1.99 Å, 3 Li at 2.05–2.15 Å
O ×2 at 0.2606 0.0303 0.3353; neighbours 2 V at 1.97 Å, 3 Li at 2.06–2.08 Å, 1 Mn at 2.19 Å
O ×2 at 0.2829 0.5480 0.3249; neighbours 2 Mn at 1.94 Å, 1 V at 2.09 Å, 3 Li at 2.11–2.40 Å
O ×2 at 0.2573 0.1991 0.6707; neighbours 2 V at 1.96–1.99 Å, 3 Li at 2.05–2.15 Å, 1 Mn at 2.22 Å
O ×2 at 0.2856 0.7103 0.6579; neighbours 2 Mn at 1.93–1.95 Å, 1 V at 2.08 Å, 3 Li at 2.11–2.34 Å
Volume 71.8 Å³ per formula unit, formation energy −18.77 eV per formula unit

Li3MnV4O8
Space group C2/m (No. 12), 32 atoms in the conventional cell
Cell: a = 10.163 Å, b = 5.892 Å, c = 5.947 Å, β = 124.93 °
Li ×4 at 0.7500 0.2500 0.5000; neighbours 6 O at 2.11–2.20 Å
Li ×2 at 0.5000 0.5000 0.0000; neighbours 6 O at 2.06 Å
Mn ×2 at 0.5000 0.0000 0.5000; neighbours 6 O at 2.11–2.13 Å
V ×2 at 0.5000 0.0000 0.0000; neighbours 6 O at 2.05 Å
V ×2 at 0.5000 0.5000 0.5000; neighbours 6 O at 2.12 Å
V ×4 at 0.2500 0.2500 0.0000; neighbours 6 O at 1.99–2.08 Å
O ×4 at 0.2519 0.5000 0.7766; neighbours 2 V at 1.99 Å, 3 Li at 2.07–2.20 Å, 1 Mn at 2.11 Å
O ×8 at 0.9913 0.2505 0.2326; neighbours 3 V at 2.01–2.13 Å, 2 Li at 2.06–2.16 Å, 1 Mn at 2.13 Å
O ×4 at 0.2545 0.0000 0.7575; neighbours 4 V at 2.05–2.12 Å, 2 Li at 2.11 Å
Volume 146.0 Å³ per formula unit, formation energy −38.03 eV per formula unit